# Crystal structures (calculated, ±0.05 eV/atom)

### Hf7Au10
Space group Cmce (No. 64), 68 atoms in the conventional cell
Cell: a = 13.209 Å, b = 9.737 Å, c = 9.737 Å
Hf ×8; neighbours 10 Au at 2.89–2.95 Å, 7 Hf at 3.50–4.09 Å
Hf ×4; neighbours 8 Au at 2.79 Å, 6 Hf at 3.53–4.09 Å
Hf ×8; neighbours 8 Au at 2.80–2.84 Å, 6 Hf at 3.40–3.57 Å
Hf ×8; neighbours 11 Au at 2.85–3.58 Å, 6 Hf at 3.40–3.62 Å
Au ×16; neighbours 7 Hf at 2.79–3.56 Å, 4 Au at 2.83–2.87 Å
Au ×16; neighbours 7 Hf at 2.79–3.58 Å, 4 Au at 2.83–2.87 Å
Au ×8; neighbours 5 Au at 2.85 Å, 5 Hf at 2.85–2.97 Å
Volume 313.1 Å³ per formula unit, formation energy −0.596 eV/atom

### MnAu4
Space group R-3m (No. 166), 15 atoms in the conventional cell
Cell: a = 2.902 Å, c = 33.994 Å
Mn ×3; neighbours 6 Au at 2.72 Å, 6 Mn at 2.90 Å
Au ×6; neighbours 3 Mn at 2.72 Å, 9 Au at 2.89 Å
Au ×6; neighbours 12 Au at 2.87–2.90 Å
Volume 82.6 Å³ per formula unit, formation energy −0.050 eV/atom
Same arrangement of atoms: Au4Hg, NbPt4, CoAu4, NbPd4

### LiCoC2O6
Space group Cc (No. 9), 40 atoms in the conventional cell
Cell: a = 4.898 Å, b = 11.254 Å, c = 7.383 Å, β = 91.59 °
Li ×4; neighbours 5 O at 1.94–2.34 Å
Co ×4; neighbours 6 O at 1.87–2.25 Å
C ×4; neighbours 3 O at 1.25–1.33 Å
C ×4; neighbours 3 O at 1.25–1.29 Å
O ×4; neighbours 1 C at 1.33 Å, 1 Co at 1.87 Å, 1 Li at 2.06 Å
O ×4; neighbours 1 C at 1.29 Å, 1 Co at 1.88 Å, 1 Li at 1.99 Å
O ×4; neighbours 1 C at 1.25 Å, 1 Li at 1.94 Å, 1 Co at 2.22 Å
O ×4; neighbours 1 C at 1.25 Å, 1 Li at 2.12 Å, 1 Co at 2.25 Å
O ×4; neighbours 1 C at 1.28 Å, 1 Co at 1.89 Å
O ×4; neighbours 1 C at 1.29 Å, 1 Co at 1.87 Å, 1 Li at 2.34 Å
Volume 101.7 Å³ per formula unit, formation energy −1.482 eV/atom

### BaDyFe4O12
Space group P4/mmm (No. 123), 18 atoms in the conventional cell
Cell: a = 5.316 Å, c = 7.438 Å
Ba ×1; neighbours 12 O at 2.66–2.80 Å
Dy ×1; neighbours 12 O at 2.49–2.66 Å
Fe ×4; neighbours 6 O at 1.86–1.89 Å
O ×8; neighbours 2 Fe at 1.89 Å, 1 Dy at 2.49 Å, 1 Ba at 2.80 Å
O ×2; neighbours 2 Fe at 1.86 Å, 2 Dy at 2.66 Å
O ×2; neighbours 2 Fe at 1.86 Å, 2 Ba at 2.66 Å
Volume 210.2 Å³ per formula unit, formation energy −1.560 eV/atom
Same arrangement of atoms: BaSmFe4O12, NaNi4NdO12, NdEuFe4O12, NaNi4SmO12